Sr2AlGaW2O7 polymorphs (calculated, ±7 meV/atom)

a) Ima2, 175.7 Å³ per formula unit, energy above the lowest 16 meV/atom; a = 22.603 Å, b = 5.883 Å, c = 5.286 Å
   Sr: 7 O at 2.46–3.20 Å
   Al: 4 O at 1.87–1.89 Å
   Ga: 4 O at 1.83–1.89 Å
   W: 4 O at 2.10–2.12 Å, 1 W at 2.22 Å
   O: 0 to 1 Al at 1.87–1.89 Å, 0 to 2 W at 2.10–2.12 Å, 1 to 3 Sr at 2.46–3.20 Å, 0 to 2 Ga at 1.83–1.89 Å
b) Cc, 174.6 Å³ per formula unit, energy above the lowest 0 meV/atom; a = 23.542 Å, b = 5.901 Å, c = 5.136 Å, β = 101.8 °
   Sr: 7 O at 2.45–3.24 Å
   Al: 4 O at 1.92 Å
   Ga: 4 O at 1.83–1.89 Å
   W: 4 O at 2.09 Å, 1 W at 2.24 Å
   O: 0 to 1 Al at 1.92 Å, 0 to 2 W at 2.09 Å, 1 to 3 Sr at 2.45–3.24 Å, 0 to 2 Ga at 1.83–1.89 Å